Relaxed crystal structures (calculated, from a machine-learned potential, ±0.05 eV/atom)

LuCoGe
Space group Pnma (No. 62), 12 atoms in the conventional cell
Cell: a = 6.692 Å, b = 4.133 Å, c = 7.180 Å
Lu ×4 at 0.5040 0.7500 0.3030; neighbours 6 Co at 2.84–3.26 Å, 6 Ge at 2.88–3.23 Å, 6 Lu at 3.43–4.13 Å
Co ×4 at 0.3450 0.7500 0.9362; neighbours 4 Ge at 2.42–2.55 Å, 6 Lu at 2.84–3.26 Å, 2 Co at 3.07 Å
Ge ×4 at 0.7082 0.7500 0.8950; neighbours 4 Co at 2.42–2.55 Å, 6 Lu at 2.88–3.23 Å
Volume 49.6 Å³ per formula unit, formation energy -0.771 eV/atom

La2OsCu
Space group Fm-3m (No. 225), 16 atoms in the conventional cell
Cell: a = 7.167 Å
La ×8 at 0.2500 0.7500 0.2500; neighbours 4 Os at 3.10 Å, 4 Cu at 3.10 Å, 18 La at 3.58–5.07 Å
Cu ×4 at 0.0000 0.5000 0.5000; neighbours 8 La at 3.10 Å
Os ×4 at 0.0000 0.0000 0.5000; neighbours 8 La at 3.10 Å
Volume 92.0 Å³ per formula unit, formation energy 0.009 eV/atom